# Relaxed crystal structures (calculated, machine-learned potential, ±3 kJ/mol per atom)

ZnCuW2O8
Space group P1 (No. 1), 12 atoms in the conventional cell
Cell: a = 4.681 Å, b = 4.879 Å, c = 5.776 Å, α = 89.04 °, β = 85.24 °, γ = 88.43 °
Zn ×1 at 0.4914 0.7332 0.3113; neighbours 5 O at 2.00–2.14 Å
Cu ×1 at 0.4991 0.2502 0.6650; neighbours 6 O at 1.96–2.36 Å
W ×1 at 0.9895 0.7558 0.8210; neighbours 6 O at 1.77–2.21 Å
W ×1 at 0.0112 0.2492 0.1797; neighbours 6 O at 1.76–2.16 Å
O ×1 at 0.7864 0.9376 0.1121; neighbours 2 W at 1.94–2.06 Å, 1 Zn at 2.00 Å
O ×1 at 0.2193 0.0725 0.8849; neighbours 1 Cu at 1.96 Å, 2 W at 1.96–2.08 Å
O ×1 at 0.2642 0.5927 0.6259; neighbours 1 W at 1.81 Å, 1 Cu at 1.99 Å, 1 Zn at 2.14 Å
O ×1 at 0.7381 0.3961 0.3879; neighbours 1 W at 1.82 Å, 1 Cu at 2.01 Å, 1 Zn at 2.05 Å
O ×1 at 0.2196 0.5629 0.1027; neighbours 2 W at 1.87–2.21 Å, 1 Zn at 2.03 Å
O ×1 at 0.7853 0.4499 0.9111; neighbours 2 W at 1.84–2.16 Å, 1 Cu at 2.28 Å
O ×1 at 0.7483 0.9159 0.6367; neighbours 1 W at 1.77 Å, 1 Cu at 1.98 Å
O ×1 at 0.2476 0.0838 0.3617; neighbours 1 W at 1.76 Å, 1 Zn at 2.04 Å, 1 Cu at 2.36 Å
Volume 131.4 Å³ per formula unit, formation energy -2263 kJ/mol

---

Cu11Y6O24
Space group P-1 (No. 2), 41 atoms in the conventional cell
Cell: a = 6.249 Å, b = 8.093 Å, c = 9.838 Å, α = 114.00 °, β = 97.19 °, γ = 91.42 °
Y ×2 at 0.4238 0.5380 0.3297; neighbours 8 O at 2.21–2.43 Å
Y ×2 at 0.0759 0.2104 0.6763; neighbours 8 O at 2.25–2.42 Å
Y ×2 at 0.2481 0.1310 0.0007; neighbours 8 O at 2.23–2.43 Å
Cu ×2 at 0.8412 0.3366 0.1605; neighbours 4 O at 1.83–1.86 Å
Cu ×2 at 0.6650 0.1633 0.3343; neighbours 4 O at 1.93 Å
Cu ×1 at 0.0000 0.5000 0.5000; neighbours 4 O at 1.84 Å
Cu ×1 at 0.5000 0.5000 0.0000; neighbours 4 O at 1.81–1.86 Å
Cu ×2 at 0.6704 0.1657 0.8341; neighbours 4 O at 1.80–1.86 Å
Cu ×2 at 0.1622 0.1700 0.3377; neighbours 4 O at 1.82–1.87 Å
Cu ×1 at 0.5000 0.0000 0.5000; neighbours 4 O at 1.93 Å
O ×2 at 0.6886 0.5325 0.1728; neighbours 2 Cu at 1.84–1.86 Å, 2 Y at 2.34–2.39 Å
O ×2 at 0.7026 0.5683 0.9126; neighbours 1 Cu at 1.81 Å, 2 Y at 2.21–2.23 Å
O ×2 at 0.0345 0.5029 0.3179; neighbours 2 Cu at 1.84 Å, 2 Y at 2.42 Å
O ×2 at 0.7094 0.4235 0.4437; neighbours 2 Cu at 1.84–1.93 Å, 2 Y at 2.38 Å
O ×2 at 0.9596 0.2076 0.8825; neighbours 1 Cu at 1.80 Å, 2 Y at 2.25 Å
O ×2 at 0.9849 0.1419 0.1601; neighbours 2 Cu at 1.83–1.87 Å, 2 Y at 2.39–2.43 Å
O ×2 at 0.6998 0.1828 0.6578; neighbours 2 Cu at 1.83–1.93 Å, 2 Y at 2.33–2.37 Å
O ×2 at 0.3885 0.2174 0.2545; neighbours 2 Cu at 1.83–1.94 Å, 2 Y at 2.34–2.39 Å
O ×2 at 0.9399 0.1147 0.4199; neighbours 2 Cu at 1.82–1.94 Å, 2 Y at 2.35–2.40 Å
O ×2 at 0.6387 0.1613 0.0161; neighbours 2 Cu at 1.84–1.86 Å, 2 Y at 2.43 Å
O ×2 at 0.3357 0.2031 0.5129; neighbours 2 Cu at 1.83–1.93 Å, 2 Y at 2.38–2.41 Å
O ×2 at 0.3750 0.0969 0.7784; neighbours 2 Cu at 1.86–1.93 Å, 2 Y at 2.33–2.39 Å
Volume 449.4 Å³ per formula unit, formation energy -7548 kJ/mol